## Crystal structure (computed, ±3 kJ/mol per atom)

### Ho9Al5Se21
Space group R3 (No. 146), 210 atoms in the conventional cell
Cell: a = 17.247 Å, c = 18.970 Å
Ho ×9; neighbours 7 Se at 2.84–3.06 Å
Ho ×9; neighbours 8 Se at 2.84–3.58 Å
Ho ×9; neighbours 8 Se at 2.85–3.83 Å
Ho ×9; neighbours 7 Se at 2.82–3.16 Å
Ho ×9; neighbours 8 Se at 2.84–3.58 Å
Ho ×9; neighbours 7 Se at 2.84–3.02 Å
Al ×9; neighbours 4 Se at 2.35–2.37 Å
Al ×9; neighbours 4 Se at 2.35–2.37 Å
Al ×3; neighbours 6 Se at 2.53–2.60 Å
Al ×3; neighbours 6 Se at 2.43–2.74 Å
Al ×3; neighbours 6 Se at 2.44–2.75 Å
Al ×3; neighbours 6 Se at 2.53–2.60 Å
Se ×9; neighbours 1 Al at 2.35 Å, 3 Ho at 2.84 Å
Se ×9; neighbours 1 Al at 2.35 Å, 3 Ho at 2.83–2.87 Å
Se ×9; neighbours 1 Al at 2.36 Å, 3 Ho at 2.89–3.16 Å
Se ×9; neighbours 1 Al at 2.36 Å, 3 Ho at 2.86–3.08 Å
Se ×9; neighbours 1 Al at 2.37 Å, 3 Ho at 2.84–3.02 Å
Se ×9; neighbours 1 Al at 2.36 Å, 3 Ho at 2.84–3.11 Å
Se ×9; neighbours 1 Al at 2.36 Å, 3 Ho at 2.92–3.09 Å
Se ×9; neighbours 1 Al at 2.37 Å, 4 Ho at 2.82–3.83 Å
Se ×9; neighbours 1 Al at 2.53 Å, 4 Ho at 2.86–3.58 Å
Se ×9; neighbours 2 Al at 2.60–2.75 Å, 3 Ho at 2.89–2.97 Å
Se ×9; neighbours 1 Al at 2.43 Å, 3 Ho at 2.84–3.00 Å
Se ×9; neighbours 2 Al at 2.60–2.74 Å, 3 Ho at 2.88–2.97 Å
Se ×9; neighbours 1 Al at 2.44 Å, 3 Ho at 2.86–2.98 Å
Se ×9; neighbours 1 Al at 2.53 Å, 4 Ho at 2.84–3.58 Å
Volume 814.5 Å³ per formula unit, formation energy -5996 kJ/mol